## Relaxed crystal structures (calculated, ±0.03 eV per atom)

Rb2SnF6
Space group Fm-3m (No. 225), 36 atoms in the conventional cell
Cell: a = 8.642 Å
Rb ×8 at 0.7500 0.7500 0.7500
Sn ×4 at 0.0000 0.0000 0.5000
F ×24 at 0.7260 0.0000 0.0000
Volume 161.4 Å³ per formula unit, formation energy -26.55 eV per formula unit

K2SrV4O12
Space group P4/nbm (No. 125), 38 atoms in the conventional cell, origin choice 2
Cell: a = 10.890 Å, c = 5.284 Å
K ×4 at 0.5000 0.5000 0.5000
Sr ×2 at 0.2500 0.2500 0.5000
V ×8 at 0.4697 0.7500 0.0000
O ×16 at 0.2038 0.0560 0.2374
O ×8 at 0.8749 0.1251 0.1090
Volume 313.3 Å³ per formula unit, formation energy -49.02 eV per formula unit